Crystal structures (calculated, ±0.05 eV per atom)

Hg3Ga
Space group Fm-3m (No. 225), 16 atoms in the conventional cell
Cell: a = 7.070 Å
Ga ×4 at 0.0000 0.5000 0.0000
Hg ×8 at 0.2500 0.2500 0.7500
Hg ×4 at 0.0000 0.0000 0.0000
Volume 88.4 Å³ per formula unit, formation energy 0.24 eV per formula unit

---

Hg3Ga
Space group I4/mmm (No. 139), 8 atoms in the conventional cell
Cell: a = 4.520 Å, c = 8.565 Å
Ga ×2 at 0.5000 0.5000 0.5000
Hg ×4 at 0.0000 0.5000 0.2500
Hg ×2 at 0.5000 0.5000 0.0000
Volume 87.5 Å³ per formula unit, formation energy 0.21 eV per formula unit

---

K2HgGaI6
Space group Fm-3m (No. 225), 40 atoms in the conventional cell
Cell: a = 11.564 Å
K ×8 at 0.7500 0.2500 0.7500
Ga ×4 at 0.0000 0.0000 0.5000
Hg ×4 at 0.0000 0.5000 0.5000
I ×24 at 0.7434 0.5000 0.5000
Volume 386.6 Å³ per formula unit, formation energy -8.33 eV per formula unit

---

HgIn2Ga
Space group P1 (No. 1), 4 atoms in the conventional cell
Cell: a = 4.535 Å, b = 4.574 Å, c = 4.718 Å, α = 100.93 °, β = 102.11 °, γ = 99.03 °
In ×1 at 0.3350 0.4333 0.8753
In ×1 at 0.1646 0.8232 0.3770
Ga ×1 at 0.7905 0.9423 0.8465
Hg ×1 at 0.7099 0.3012 0.4012
Volume 92.0 Å³ per formula unit, formation energy 0.06 eV per formula unit

---

Crystal structure (±5 kJ/mol per atom)

Li2HgGa
Space group Fmmm (No. 69), 16 atoms in the conventional cell
Cell: a = 6.313 Å, b = 6.338 Å, c = 6.364 Å
Li ×8 at 0.7500 0.7500 0.7500; neighbours 4 Hg at 2.74 Å, 4 Ga at 2.74 Å, 6 Li at 3.16–3.18 Å
Ga ×4 at 0.0000 0.5000 0.0000; neighbours 8 Li at 2.74 Å, 4 Hg at 3.16 Å
Hg ×4 at 0.5000 0.5000 0.0000; neighbours 8 Li at 2.74 Å, 4 Ga at 3.16 Å
Volume 63.7 Å³ per formula unit, formation energy -122 kJ/mol